## Crystal structures (calculated, ±5 kJ/mol per atom)

### MgZn
Space group P-3m1 (No. 164), 4 atoms in the conventional cell
Cell: a = 3.073 Å, c = 9.109 Å
Mg ×2 at 0.3333 0.6667 0.1449
Zn ×2 at 0.6667 0.3333 0.3898
Volume 37.2 Å³ per formula unit, formation energy 6 kJ/mol

### Li7Mn4P9O32
Space group Cc (No. 9), 208 atoms in the conventional cell
Cell: a = 19.393 Å, b = 19.397 Å, c = 6.122 Å, β = 90.01 °
Li ×4 at 0.2497 0.7518 0.0641
Li ×4 at 0.4999 0.5000 0.1402
Li ×4 at 0.9295 0.1771 0.8235
Li ×4 at 0.0703 0.1772 0.3233
Li ×4 at 0.3229 0.9299 0.1735
Li ×4 at 0.0000 0.4999 0.3564
Li ×4 at 0.1773 0.4298 0.6730
Mn ×4 at 0.2134 0.9077 0.6347
Mn ×4 at 0.9081 0.2866 0.3642
Mn ×4 at 0.0919 0.2865 0.8640
Mn ×4 at 0.2866 0.4078 0.1333
P ×4 at 0.7499 0.2500 0.5037
P ×4 at 0.9368 0.1252 0.3855
P ×4 at 0.1797 0.9298 0.1435
P ×4 at 0.0632 0.1250 0.8861
P ×4 at 0.9293 0.3204 0.8553
P ×4 at 0.3749 0.9367 0.6109
P ×4 at 0.0708 0.3204 0.3552
P ×4 at 0.1251 0.4366 0.1104
P ×4 at 0.3204 0.4298 0.6421
O ×4 at 0.8886 0.1140 0.1674
O ×4 at 0.8887 0.1308 0.5797
O ×4 at 0.2473 0.8129 0.6555
O ×4 at 0.8117 0.2532 0.3431
O ×4 at 0.9863 0.0665 0.3914
O ×4 at 0.0136 0.0664 0.8917
O ×4 at 0.2148 0.9007 0.9424
O ×4 at 0.2283 0.9101 0.3296
O ×4 at 0.9711 0.1938 0.3365
O ×4 at 0.1617 0.0049 0.1355
O ×4 at 0.9100 0.2717 0.6689
O ×4 at 0.9001 0.2857 0.0572
O ×4 at 0.1114 0.1138 0.6682
O ×4 at 0.0288 0.1936 0.8367
O ×4 at 0.1112 0.1306 0.0804
O ×4 at 0.3694 0.8885 0.4168
O ×4 at 0.3064 0.9713 0.6595
O ×4 at 0.3858 0.8886 0.8294
O ×4 at 0.0044 0.3383 0.8641
O ×4 at 0.9956 0.3384 0.3641
O ×4 at 0.0899 0.2717 0.1688
O ×4 at 0.0999 0.2856 0.5570
O ×4 at 0.4338 0.9860 0.6052
O ×4 at 0.1881 0.2524 0.8432
O ×4 at 0.1144 0.3885 0.3290
O ×4 at 0.1306 0.3884 0.9163
O ×4 at 0.2525 0.3132 0.1535
O ×4 at 0.0662 0.4858 0.1048
O ×4 at 0.1935 0.4713 0.1585
O ×4 at 0.2718 0.4103 0.8281
O ×4 at 0.2854 0.4009 0.4408
O ×4 at 0.3387 0.5049 0.6343
Volume 575.7 Å³ per formula unit, formation energy -12395 kJ/mol